## Relaxed crystal structures (calculated, machine-learned potential, ±5 kJ/mol per atom)

TaS2
Space group C2 (No. 5), 6 atoms in the conventional cell
Cell: a = 3.306 Å, b = 5.726 Å, c = 6.635 Å, β = 90.27 °
Ta ×2 at 0.5000 0.0556 0.5000; neighbours 6 S at 2.46 Å
S ×4 at 0.0023 0.2224 0.7351; neighbours 3 Ta at 2.46 Å
Volume 62.8 Å³ per formula unit, formation energy -334 kJ/mol

---

LiTi2P3O12
Space group Pna2_1 (No. 33), 72 atoms in the conventional cell
Cell: a = 8.572 Å, b = 8.533 Å, c = 11.827 Å
Li ×4 at 0.7767 0.0319 0.1814; neighbours 4 O at 1.92–1.98 Å
Ti ×4 at 0.5471 0.0061 0.6194; neighbours 6 O at 1.86–2.04 Å
Ti ×4 at 0.9754 0.9971 0.3850; neighbours 6 O at 1.86–2.01 Å
P ×4 at 0.2544 0.2126 0.4987; neighbours 4 O at 1.50–1.54 Å
P ×4 at 0.1069 0.1487 0.1457; neighbours 4 O at 1.52 Å
P ×4 at 0.3905 0.1411 0.8544; neighbours 4 O at 1.52 Å
O ×4 at 0.8570 0.1840 0.4273; neighbours 1 P at 1.50 Å, 1 Ti at 1.96 Å
O ×4 at 0.6473 0.1894 0.5754; neighbours 1 P at 1.54 Å, 1 Ti at 1.86 Å
O ×4 at 0.9038 0.1806 0.8460; neighbours 1 P at 1.53 Å, 1 Ti at 1.89 Å
O ×4 at 0.6017 0.1736 0.1542; neighbours 1 P at 1.52 Å, 1 Li at 1.95 Å, 1 Ti at 2.04 Å
O ×4 at 0.4292 0.0862 0.9734; neighbours 1 P at 1.52 Å, 1 Ti at 1.91 Å
O ×4 at 0.0623 0.0932 0.0271; neighbours 1 P at 1.53 Å, 1 Ti at 1.88 Å
O ×4 at 0.2247 0.0900 0.8223; neighbours 1 P at 1.53 Å, 1 Li at 1.96 Å, 1 Ti at 2.01 Å
O ×4 at 0.2729 0.0975 0.1737; neighbours 1 P at 1.52 Å, 1 Ti at 1.89 Å
O ×4 at 0.3436 0.1030 0.5774; neighbours 1 P at 1.52 Å, 1 Li at 1.98 Å, 1 Ti at 1.99 Å
O ×4 at 0.1542 0.1099 0.4215; neighbours 1 P at 1.53 Å, 1 Ti at 1.86 Å
O ×4 at 0.5053 0.0690 0.7705; neighbours 1 P at 1.53 Å, 1 Ti at 1.90 Å
O ×4 at 0.9876 0.0746 0.2259; neighbours 1 P at 1.53 Å, 1 Li at 1.92 Å, 1 Ti at 2.00 Å
Volume 216.3 Å³ per formula unit, formation energy -4906 kJ/mol

---

Zr5Se8
Space group R-3m (No. 166), 39 atoms in the conventional cell
Cell: a = 3.778 Å, c = 75.081 Å
Zr ×6 at 0.6667 0.3333 0.2082; neighbours 6 Se at 2.68 Å
Zr ×6 at 0.3333 0.6667 0.2905; neighbours 6 Se at 2.67–2.72 Å
Zr ×3 at 0.0000 0.0000 0.0000; neighbours 6 Se at 2.70 Å
Se ×6 at 0.0000 0.0000 0.1874; neighbours 3 Zr at 2.68 Å
Se ×6 at 0.6667 0.3333 0.2700; neighbours 3 Zr at 2.67 Å
Se ×6 at 0.6667 0.3333 0.0212; neighbours 6 Zr at 2.70–2.72 Å
Se ×6 at 0.3333 0.6667 0.1042; neighbours 3 Zr at 2.69 Å
Volume 309.4 Å³ per formula unit, formation energy -1796 kJ/mol

---

Ca2CdHg
Space group Fm-3m (No. 225), 16 atoms in the conventional cell
Cell: a = 7.536 Å
Ca ×8 at 0.7500 0.7500 0.2500; neighbours 4 Hg at 3.26 Å, 4 Cd at 3.26 Å, 6 Ca at 3.77 Å
Cd ×4 at 0.0000 0.0000 0.0000; neighbours 8 Ca at 3.26 Å
Hg ×4 at 0.0000 0.0000 0.5000; neighbours 8 Ca at 3.26 Å
Volume 107.0 Å³ per formula unit, formation energy -170 kJ/mol
Same arrangement of atoms: LiAg2Ga, LiY2Ir, Pm2AlIn, MgSm2Al

---

BeO
Space group P1 (No. 1), 100 atoms in the conventional cell
Cell: a = 8.791 Å, b = 9.128 Å, c = 9.691 Å, α = 91.92 °, β = 91.00 °, γ = 90.71 °
Be: neighbours 3 to 4 O at 1.47–2.00 Å
O: neighbours 3 to 4 Be at 1.47–2.00 Å
Volume 15.5 Å³ per formula unit, formation energy -556 kJ/mol

---

HoNi4Si
Space group Cmmm (No. 65), 12 atoms in the conventional cell
Cell: a = 5.020 Å, b = 8.123 Å, c = 3.935 Å
Ho ×2 at 0.0000 0.0000 0.5000; neighbours 14 Ni at 2.77–3.09 Å, 4 Si at 3.19 Å, 6 Ho at 3.94–4.77 Å
Si ×2 at 0.5000 0.0000 0.0000; neighbours 8 Ni at 2.35–2.39 Å, 4 Ho at 3.19 Å
Ni ×4 at 0.5000 0.1587 0.5000; neighbours 2 Si at 2.35 Å, 7 Ni at 2.45–2.91 Å, 3 Ho at 2.77–2.82 Å
Ni ×4 at 0.7500 0.2500 0.0000; neighbours 2 Si at 2.39 Å, 6 Ni at 2.45–2.51 Å, 4 Ho at 3.09 Å
Volume 80.2 Å³ per formula unit, formation energy -346 kJ/mol

* * *

## Relaxed crystal structures (±0.05 eV/atom)

LiSn
Space group I4_1/amd (No. 141), 24 atoms in the conventional cell, origin choice 2
Cell: a = 4.377 Å, c = 25.609 Å
Li ×8 at 0.0000 0.2500 0.5378; neighbours 4 Li at 2.92–3.13 Å, 8 Sn at 3.06–3.13 Å
Li ×4 at 0.0000 0.7500 0.6250; neighbours 8 Sn at 2.99–3.10 Å, 4 Li at 3.13 Å
Sn ×4 at 0.5000 0.2500 0.6250; neighbours 4 Sn at 2.99 Å, 8 Li at 3.10–3.13 Å
Sn ×8 at 0.0000 0.2500 0.7044; neighbours 8 Li at 2.99–3.10 Å, 4 Sn at 2.99–3.20 Å
Volume 40.9 Å³ per formula unit, formation energy −0.337 eV/atom

Er4PdCd
Space group F-43m (No. 216), 96 atoms in the conventional cell
Cell: a = 13.440 Å
Er ×16 at 0.8552 0.8552 0.8552; neighbours 3 Pd at 2.82 Å, 3 Cd at 3.27 Å, 9 Er at 3.46–4.00 Å
Er ×24 at 0.6887 0.0000 0.0000; neighbours 2 Pd at 2.82 Å, 2 Cd at 3.45 Å, 10 Er at 3.55–3.59 Å
Er ×24 at 0.0656 0.7500 0.7500; neighbours 2 Cd at 3.21 Å, 10 Er at 3.46–3.57 Å, 2 Pd at 3.46 Å
Cd ×16 at 0.0816 0.0816 0.0816; neighbours 3 Cd at 3.10 Å, 9 Er at 3.21–3.45 Å
Pd ×16 at 0.6454 0.1454 0.1454; neighbours 9 Er at 2.82–3.46 Å
Volume 151.7 Å³ per formula unit, formation energy −0.473 eV/atom
Same arrangement of atoms: Dy4NiCd, Ho4RhCd, Tm4NiCd, Y4PtCd

CdPbP14
Space group Pnma (No. 62), 64 atoms in the conventional cell
Cell: a = 12.008 Å, b = 9.824 Å, c = 11.707 Å
Cd ×4 at 0.1506 0.2500 0.3940; neighbours 4 P at 2.56–2.69 Å
P ×4 at 0.9199 0.7500 0.0965; neighbours 2 P at 2.19 Å, 1 Pb at 2.71 Å
P ×8 at 0.8997 0.4281 0.0962; neighbours 3 P at 2.17–2.22 Å
P ×4 at 0.9895 0.2500 0.1668; neighbours 3 P at 2.22–2.23 Å
P ×8 at 0.0081 0.9182 0.1792; neighbours 3 P at 2.19–2.27 Å
P ×4 at 0.4311 0.2500 0.1521; neighbours 3 P at 2.21–2.23 Å, 1 Cd at 2.69 Å
P ×8 at 0.4535 0.9223 0.1348; neighbours 3 P at 2.21–2.27 Å
P ×4 at 0.3371 0.7500 0.1168; neighbours 2 P at 2.21 Å, 1 Cd at 2.61 Å, 1 Pb at 2.80 Å
P ×8 at 0.3172 0.4241 0.1292; neighbours 3 P at 2.20–2.23 Å
P ×8 at 0.2497 0.4533 0.3024; neighbours 2 P at 2.17–2.20 Å, 1 Cd at 2.56 Å, 1 Pb at 2.96 Å
Pb ×4 at 0.2104 0.7500 0.3173; neighbours 4 P at 2.71–2.96 Å
Volume 345.3 Å³ per formula unit, formation energy −0.018 eV/atom

Na2ZnScPS2O12
Space group Cc (No. 9), 228 atoms in the conventional cell
Cell: a = 15.160 Å, b = 8.765 Å, c = 21.860 Å, β = 90.12 °
Na ×4 at 0.6768 0.6904 0.2384; neighbours 7 O at 2.29–2.69 Å
Na ×4 at 0.5183 0.1718 0.5879; neighbours 8 O at 2.34–2.91 Å
Na ×4 at 0.4875 0.1694 0.9059; neighbours 7 O at 2.32–2.63 Å
Na ×4 at 0.0113 0.9902 0.4964; neighbours 6 O at 2.30–2.64 Å
Na ×4 at 0.3387 0.9849 0.8292; neighbours 6 O at 2.34–2.54 Å
Na ×4 at 0.6775 0.0355 0.1614; neighbours 6 O at 2.34–2.77 Å
Sc ×4 at 0.0019 0.9983 0.6481; neighbours 6 O at 2.01–2.14 Å
Sc ×4 at 0.3292 0.0026 0.9802; neighbours 6 O at 1.98–2.15 Å
Sc ×4 at 0.6621 0.0071 0.3153; neighbours 6 O at 1.96–2.21 Å
Zn ×4 at 0.9927 0.9984 0.3513; neighbours 5 O at 2.01–2.13 Å
Zn ×4 at 0.3339 0.0060 0.6833; neighbours 6 O at 1.97–2.27 Å
Zn ×4 at 0.6676 0.9713 0.0160; neighbours 6 O at 1.98–2.25 Å
P ×4 at 0.4949 0.8021 0.2521; neighbours 4 O at 1.51–1.55 Å
P ×4 at 0.1874 0.8482 0.5889; neighbours 4 O at 1.52–1.56 Å
P ×4 at 0.5169 0.8393 0.9230; neighbours 4 O at 1.51–1.55 Å
S ×4 at 0.1467 0.8553 0.2534; neighbours 4 O at 1.45–1.48 Å
S ×4 at 0.8491 0.8555 0.2514; neighbours 4 O at 1.45–1.49 Å
S ×4 at 0.3302 0.2969 0.5847; neighbours 4 O at 1.44–1.49 Å
S ×4 at 0.4812 0.8474 0.5766; neighbours 4 O at 1.46–1.48 Å
S ×4 at 0.6709 0.2854 0.9135; neighbours 4 O at 1.45–1.49 Å
S ×4 at 0.8170 0.8473 0.9178; neighbours 4 O at 1.44–1.49 Å
O ×4 at 0.4895 0.7068 0.3103; neighbours 1 P at 1.53 Å, 1 Zn at 2.03 Å, 1 Na at 2.36 Å
O ×4 at 0.5949 0.3998 0.3061; neighbours 1 S at 1.45 Å, 1 Zn at 2.03 Å
O ×4 at 0.8914 0.8953 0.3087; neighbours 1 S at 1.45 Å, 1 Zn at 2.01 Å
O ×4 at 0.5101 0.3026 0.6958; neighbours 1 P at 1.55 Å, 1 Sc at 2.01 Å, 2 Na at 2.63–2.69 Å
O ×4 at 0.8990 0.0891 0.6985; neighbours 1 S at 1.47 Å, 1 Sc at 2.07 Å
O ×4 at 0.5986 0.6126 0.6961; neighbours 1 S at 1.48 Å, 1 Sc at 2.06 Å
O ×4 at 0.3173 0.2180 0.6427; neighbours 1 S at 1.46 Å, 1 Zn at 2.07 Å
O ×4 at 0.4327 0.9328 0.6231; neighbours 1 S at 1.46 Å, 1 Zn at 2.10 Å, 1 Na at 2.58 Å
O ×4 at 0.2342 0.8927 0.6477; neighbours 1 P at 1.52 Å, 1 Zn at 1.97 Å, 1 Na at 2.29 Å
O ×4 at 0.3426 0.8134 0.0345; neighbours 1 S at 1.48 Å, 1 Sc at 2.05 Å, 1 Na at 2.91 Å
O ×4 at 0.2382 0.0957 0.0329; neighbours 1 P at 1.53 Å, 1 Sc at 1.98 Å
O ×4 at 0.4399 0.1265 0.0160; neighbours 1 S at 1.48 Å, 1 Sc at 2.15 Å, 1 Na at 2.54 Å
O ×4 at 0.6759 0.1675 0.9598; neighbours 1 S at 1.45 Å, 1 Zn at 2.12 Å
O ×4 at 0.7738 0.8844 0.9747; neighbours 1 S at 1.44 Å, 1 Zn at 2.00 Å
O ×4 at 0.5598 0.8683 0.9853; neighbours 1 P at 1.53 Å, 1 Zn at 1.98 Å, 1 Na at 2.36 Å
O ×4 at 0.6776 0.7835 0.3516; neighbours 1 S at 1.49 Å, 1 Sc at 2.13 Å, 1 Na at 2.61 Å
O ×4 at 0.5725 0.0785 0.3732; neighbours 1 P at 1.55 Å, 1 Sc at 1.96 Å, 1 Na at 2.63 Å
O ×4 at 0.7681 0.0978 0.3645; neighbours 1 S at 1.46 Å, 1 Sc at 2.09 Å
O ×4 at 0.5870 0.6323 0.4188; neighbours 1 S at 1.47 Å, 2 Na at 2.32–2.40 Å
O ×4 at 0.5078 0.3302 0.4130; neighbours 1 P at 1.51 Å, 1 Zn at 2.01 Å, 1 Na at 2.30 Å
O ×4 at 0.9071 0.0913 0.4188; neighbours 1 S at 1.47 Å, 1 Zn at 2.13 Å, 2 Na at 2.44–2.48 Å
O ×4 at 0.4147 0.3836 0.5864; neighbours 1 S at 1.49 Å, 1 Sc at 2.14 Å, 2 Na at 2.43–2.63 Å
O ×4 at 0.4799 0.6820 0.5870; neighbours 1 S at 1.47 Å, 1 Sc at 2.12 Å, 1 Na at 2.64 Å
O ×4 at 0.0938 0.9215 0.5867; neighbours 1 P at 1.56 Å, 1 Sc at 2.05 Å, 2 Na at 2.41–2.47 Å
O ×4 at 0.4143 0.0973 0.7452; neighbours 1 P at 1.51 Å, 1 Zn at 1.99 Å, 1 Na at 2.38 Å
O ×4 at 0.3381 0.8103 0.7484; neighbours 1 S at 1.46 Å, 1 Zn at 2.23 Å, 2 Na at 2.34–2.45 Å
O ×4 at 0.2301 0.0608 0.7545; neighbours 1 S at 1.46 Å, 1 Zn at 2.27 Å, 2 Na at 2.37–2.41 Å
O ×4 at 0.2447 0.8941 0.9183; neighbours 1 S at 1.47 Å, 1 Sc at 2.09 Å, 1 Na at 2.54 Å
O ×4 at 0.3252 0.1780 0.9118; neighbours 1 S at 1.49 Å, 1 Sc at 2.15 Å, 2 Na at 2.47–2.48 Å
O ×4 at 0.4266 0.9219 0.9201; neighbours 1 P at 1.55 Å, 1 Sc at 2.10 Å, 2 Na at 2.38–2.45 Å
O ×4 at 0.7569 0.1013 0.0737; neighbours 1 S at 1.44 Å, 1 Zn at 2.17 Å, 1 Na at 2.34 Å
O ×4 at 0.6730 0.8252 0.0887; neighbours 1 P at 1.54 Å, 1 Zn at 2.04 Å, 2 Na at 2.34–2.43 Å
O ×4 at 0.5724 0.0971 0.0770; neighbours 1 S at 1.47 Å, 1 Zn at 2.25 Å, 2 Na at 2.49 Å
O ×4 at 0.5798 0.9015 0.2541; neighbours 1 P at 1.55 Å, 1 Sc at 2.05 Å, 2 Na at 2.39–2.77 Å
O ×4 at 0.6640 0.1898 0.2536; neighbours 1 S at 1.47 Å, 1 Sc at 2.09 Å, 1 Na at 2.44 Å
O ×4 at 0.7596 0.9254 0.2480; neighbours 1 S at 1.49 Å, 1 Sc at 2.21 Å, 2 Na at 2.42–2.46 Å
Volume 242.0 Å³ per formula unit, formation energy −2.321 eV/atom